# Relaxed crystal structures (computed, from a machine-learned potential, ±0.05 eV per atom)

Mg2PmY
Space group Fm-3m (No. 225), 16 atoms in the conventional cell
Cell: a = 7.623 Å
Pm ×4 at 0.5000 0.5000 0.5000; neighbours 8 Mg at 3.30 Å, 6 Y at 3.81 Å
Y ×4 at 0.0000 0.0000 0.0000; neighbours 8 Mg at 3.30 Å, 6 Pm at 3.81 Å
Mg ×8 at 0.2500 0.7500 0.2500; neighbours 4 Y at 3.30 Å, 4 Pm at 3.30 Å
Volume 110.8 Å³ per formula unit, formation energy -0.48 eV per formula unit

MgPmZn2
Space group Fm-3m (No. 225), 16 atoms in the conventional cell
Cell: a = 6.878 Å
Pm ×4 at 0.5000 0.0000 0.0000; neighbours 8 Zn at 2.98 Å, 6 Mg at 3.44 Å, 12 Pm at 4.86 Å
Mg ×4 at 0.0000 0.0000 0.0000; neighbours 8 Zn at 2.98 Å, 6 Pm at 3.44 Å
Zn ×8 at 0.7500 0.7500 0.2500; neighbours 4 Mg at 2.98 Å, 4 Pm at 2.98 Å
Volume 81.4 Å³ per formula unit, formation energy -1.39 eV per formula unit

Mg149Pr
Space group P-6m2 (No. 187), 150 atoms in the conventional cell
Cell: a = 15.923 Å, c = 15.576 Å
Pr ×1 at 0.0000 0.0000 0.5000; neighbours 12 Mg at 3.26 Å
Mg ×3 at 0.6000 0.1999 0.5000; neighbours 12 Mg at 3.16–3.19 Å
Mg ×3 at 0.7991 0.2009 0.5000; neighbours 12 Mg at 3.16–3.21 Å
Mg ×6 at 0.0037 0.2068 0.5000; neighbours 11 Mg at 3.12–3.35 Å, 1 Pr at 3.26 Å
Mg ×6 at 0.4005 0.4008 0.5000; neighbours 12 Mg at 3.12–3.19 Å
Mg ×3 at 0.2019 0.4038 0.5000; neighbours 12 Mg at 3.14–3.20 Å
Mg ×3 at 0.3997 0.6003 0.5000; neighbours 12 Mg at 3.14–3.20 Å
Mg ×6 at 0.8686 0.1314 0.6642; neighbours 12 Mg at 3.14–3.24 Å
Mg ×2 at 0.6667 0.3333 0.6663; neighbours 12 Mg at 3.18–3.20 Å
Mg ×12 at 0.6672 0.1328 0.6665; neighbours 12 Mg at 3.17–3.22 Å
Mg ×6 at 0.4667 0.5333 0.6674; neighbours 12 Mg at 3.15–3.20 Å
Mg ×6 at 0.2672 0.5344 0.6676; neighbours 12 Mg at 3.16–3.19 Å
Mg ×12 at 0.0678 0.3362 0.6679; neighbours 12 Mg at 3.15–3.22 Å
Mg ×6 at 0.0685 0.1370 0.6704; neighbours 11 Mg at 3.13–3.27 Å, 1 Pr at 3.26 Å
Mg ×6 at 0.8001 0.1999 0.8331; neighbours 12 Mg at 3.17–3.24 Å
Mg ×6 at 0.6001 0.2002 0.8330; neighbours 12 Mg at 3.18 Å
Mg ×12 at 0.4005 0.0002 0.8339; neighbours 12 Mg at 3.16–3.19 Å
Mg ×12 at 0.2008 0.0002 0.8338; neighbours 12 Mg at 3.13–3.20 Å
Mg ×6 at 0.4000 0.6000 0.8339; neighbours 12 Mg at 3.17 Å
Mg ×6 at 0.2002 0.4003 0.8342; neighbours 12 Mg at 3.17–3.19 Å
Mg ×2 at 0.0000 0.0000 0.8346; neighbours 12 Mg at 3.17–3.20 Å
Mg ×3 at 0.8666 0.1334 0.0000; neighbours 12 Mg at 3.17 Å
Mg ×3 at 0.0668 0.1336 0.0000; neighbours 12 Mg at 3.17–3.19 Å
Mg ×6 at 0.4671 0.1340 0.0000; neighbours 12 Mg at 3.17–3.19 Å
Mg ×1 at 0.6667 0.3333 0.0000; neighbours 12 Mg at 3.18 Å
Mg ×6 at 0.2669 0.3335 0.0000; neighbours 12 Mg at 3.17–3.19 Å
Mg ×3 at 0.4668 0.5332 0.0000; neighbours 12 Mg at 3.17–3.19 Å
Mg ×3 at 0.2668 0.5335 0.0000; neighbours 12 Mg at 3.17–3.19 Å
Volume 3420.1 Å³ per formula unit, formation energy 0.05 eV per formula unit

MgPr2
Space group I4/mmm (No. 139), 6 atoms in the conventional cell
Cell: a = 3.781 Å, c = 12.883 Å
Pr ×4 at 0.0000 0.0000 0.1565; neighbours 4 Mg at 3.35 Å, 9 Pr at 3.60–4.03 Å
Mg ×2 at 0.5000 0.5000 0.0000; neighbours 8 Pr at 3.35 Å
Volume 92.1 Å³ per formula unit, formation energy -0.18 eV per formula unit

MgPr3
Space group I4/mmm (No. 139), 8 atoms in the conventional cell
Cell: a = 4.930 Å, c = 10.103 Å
Pr ×2 at 0.0000 0.0000 0.5000; neighbours 4 Mg at 3.49 Å, 12 Pr at 3.53–4.93 Å
Pr ×4 at 0.5000 0.0000 0.7500; neighbours 14 Pr at 3.49–5.05 Å, 4 Mg at 3.53 Å
Mg ×2 at 0.5000 0.5000 0.5000; neighbours 12 Pr at 3.49–3.53 Å
Volume 122.8 Å³ per formula unit, formation energy -0.04 eV per formula unit

MgPr2
Space group Cmcm (No. 63), 12 atoms in the conventional cell
Cell: a = 3.778 Å, b = 17.403 Å, c = 5.589 Å
Pr ×4 at 0.0000 0.9118 0.7500; neighbours 6 Mg at 3.33–3.39 Å, 8 Pr at 3.71–4.15 Å
Pr ×4 at 0.5000 0.7284 0.7500; neighbours 2 Mg at 3.35 Å, 10 Pr at 3.46–3.78 Å
Mg ×4 at 0.0000 0.5692 0.7500; neighbours 8 Pr at 3.33–3.39 Å
Volume 91.9 Å³ per formula unit, formation energy -0.21 eV per formula unit